Polymorphs of YbCe3 (computed, ±7 meV/atom)

1) P6_3/mmc, 137.3 Å³ per formula unit, energy above the lowest 10 meV/atom; a = 7.337 Å, c = 5.889 Å
   Yb (0.667, 0.333, 0.250): 12 Ce at 3.63–3.67 Å
   Ce (0.332, 0.166, 0.750): 8 Ce at 3.62–3.68 Å, 4 Yb at 3.63–3.67 Å
2) Pm-3m, 135.4 Å³ per formula unit, energy above the lowest 0 meV/atom; a = 5.136 Å
   Yb (0.500, 0.500, 0.500): 12 Ce at 3.63 Å
   Ce (0.500, 0.000, 0.000): 4 Yb at 3.63 Å, 8 Ce at 3.63 Å

Polymorphs of YbCl3

1) Cmcm, 92.5 Å³ per formula unit, energy above the lowest 0 meV/atom; a = 3.704 Å, b = 11.888 Å, c = 8.399 Å
   Yb (0.000, 0.243, 0.250): 8 Cl at 2.60–2.89 Å
   Cl (0.500, 0.351, 0.068): 3 Yb at 2.72–2.89 Å
   Cl (0.500, 0.089, 0.250): 2 Yb at 2.60 Å
2) P6_3/mmc, 126.3 Å³ per formula unit, energy above the lowest 87 meV/atom; a = 9.107 Å, c = 3.517 Å
   Yb (0.667, 0.333, 0.250): 6 Cl at 2.61 Å
   Cl (0.422, 0.211, 0.750): 2 Yb at 2.61 Å

Polymorphs of YbCu2

1) P6_3/mmc, 50.4 Å³ per formula unit, energy above the lowest 17 meV/atom; a = 5.218 Å, c = 8.557 Å
   Yb (0.333, 0.667, 0.440): 12 Cu at 3.06–3.07 Å, 4 Yb at 3.18–3.25 Å
   Cu (0.000, 0.000, 0.500): 6 Cu at 2.61 Å, 6 Yb at 3.06 Å
   Cu (0.835, 0.165, 0.250): 6 Cu at 2.58–2.63 Å, 6 Yb at 3.06–3.07 Å

2) Imma, 53.7 Å³ per formula unit, energy above the lowest 0 meV/atom; a = 4.285 Å, b = 6.839 Å, c = 7.325 Å
   Yb (0.000, 0.750, 0.451): 12 Cu at 2.95–3.12 Å, 6 Yb at 3.49–4.28 Å
   Cu (0.500, 0.059, 0.337): 4 Cu at 2.49–2.62 Å, 6 Yb at 2.95–3.12 Å

Polymorphs of YbCuBi (±0.5 kcal/mol)

A) P6_3/mmc, 71.7 Å³ per formula unit, relative energy 0.1 kcal/mol; a = 4.539 Å, c = 8.043 Å
   Yb (0.000, 0.000, 0.000): 6 Cu at 3.30 Å, 6 Bi at 3.30 Å, 8 Yb at 4.02–4.54 Å
   Cu (0.333, 0.667, 0.750): 3 Bi at 2.62 Å, 6 Yb at 3.30 Å
   Bi (0.667, 0.333, 0.750): 3 Cu at 2.62 Å, 6 Yb at 3.30 Å

B) P6_3mc, 70.7 Å³ per formula unit, relative energy 0.0 kcal/mol; a = 4.553 Å, c = 7.878 Å
   Yb (0.000, 0.000, 0.500): 6 Cu at 3.11–3.47 Å, 6 Bi at 3.22–3.35 Å, 8 Yb at 3.94–4.55 Å
   Cu (0.333, 0.667, 0.288): 3 Bi at 2.66 Å, 6 Yb at 3.11–3.47 Å
   Bi (0.667, 0.333, 0.237): 3 Cu at 2.66 Å, 6 Yb at 3.22–3.35 Å